# NaBiQ2 in R-3m (No. 166): Q = S, Se and Te (computed, ±0.03 eV per atom)

NaBiS2: a 4.010 Å; c 20.109 Å; Q–Bi distance 2.82 Å; energy of formation −3.06 eV per formula unit. NaBiSe2: a 4.157 Å; c 20.984 Å; Q–Bi distance 2.94 Å; energy of formation −2.99 eV per formula unit. NaBiTe2: a 4.419 Å; c 22.508 Å; Q–Bi distance 3.13 Å; energy of formation −2.17 eV per formula unit.